Relaxed crystal structure (computed, from a machine-learned potential, ±0.03 eV/atom)

MgY2Bi2O7
Space group P1 (No. 1), 12 atoms in the conventional cell
Cell: a = 5.590 Å, b = 6.237 Å, c = 6.491 Å, α = 107.02 °, β = 109.22 °, γ = 108.64 °
Y ×1 at 0.6835 0.3292 0.6678; neighbours 6 O at 2.16–2.38 Å
Y ×1 at 0.2142 0.6435 0.3087; neighbours 6 O at 2.15–2.54 Å
Mg ×1 at 0.3307 0.5675 0.8002; neighbours 5 O at 1.97–2.22 Å
Bi ×1 at 0.8550 0.0273 0.2191; neighbours 4 O at 2.09–2.46 Å
Bi ×1 at 0.0334 0.9188 0.7459; neighbours 5 O at 2.10–2.68 Å
O ×1 at 0.7712 0.6457 0.0346; neighbours 1 Bi at 2.14 Å, 1 Mg at 2.22 Å, 2 Y at 2.38–2.54 Å
O ×1 at 0.4458 0.5175 0.5401; neighbours 1 Mg at 1.97 Å, 2 Y at 2.15 Å
O ×1 at 0.6656 0.9582 0.4377; neighbours 2 Bi at 2.09–2.49 Å, 2 Y at 2.31–2.32 Å
O ×1 at 0.4332 0.9286 0.9702; neighbours 1 Mg at 1.98 Å, 2 Bi at 2.13–2.20 Å
O ×1 at 0.2343 0.0222 0.5433; neighbours 2 Bi at 2.10–2.46 Å, 2 Y at 2.30–2.35 Å
O ×1 at 0.1058 0.3930 0.9361; neighbours 1 Mg at 1.99 Å, 2 Y at 2.21–2.25 Å, 1 Bi at 2.68 Å
O ×1 at 0.9668 0.5381 0.5359; neighbours 1 Mg at 2.10 Å, 1 Bi at 2.20 Å, 2 Y at 2.27–2.42 Å
Volume 181.4 Å³ per formula unit, formation energy -2.522 eV/atom